## Crystal structures (computed, ±1.2 kcal/mol per atom)

C
Space group P6_3/mmc (No. 194), 4 atoms in the conventional cell
Cell: a = 2.456 Å, c = 6.631 Å
C ×2 at 0.0000 0.0000 0.2500; neighbours 3 C at 1.42 Å
C ×2 at 0.3333 0.6667 0.2500; neighbours 3 C at 1.42 Å
Volume 8.7 Å³ per formula unit, formation energy 0 kcal/mol

Sc3Ir5B2
Space group P4/mbm (No. 127), 20 atoms in the conventional cell
Cell: a = 9.507 Å, c = 3.059 Å
Sc ×4 at 0.6768 0.1768 0.0000; neighbours 3 B at 2.70–2.89 Å, 10 Ir at 2.83–2.96 Å, 4 Sc at 3.06–3.50 Å
Sc ×2 at 0.5000 0.5000 0.0000; neighbours 8 Ir at 2.69 Å, 6 Sc at 3.06–3.50 Å
B ×4 at 0.1221 0.6221 0.0000; neighbours 6 Ir at 2.18–2.24 Å, 3 Sc at 2.70–2.89 Å
Ir ×8 at 0.5701 0.7225 0.5000; neighbours 2 B at 2.18 Å, 6 Sc at 2.69–2.96 Å, 6 Ir at 2.72–3.14 Å
Ir ×2 at 0.5000 0.0000 0.5000; neighbours 4 B at 2.24 Å, 6 Ir at 2.72–3.06 Å, 4 Sc at 2.83 Å
Volume 138.3 Å³ per formula unit, formation energy -200 kcal/mol

WOsIr
Space group F-43m (No. 216), 12 atoms in the conventional cell
Cell: a = 5.932 Å
Ir ×4 at 0.0000 0.5000 0.5000; neighbours 4 Os at 2.57 Å, 6 W at 2.97 Å
Os ×4 at 0.7500 0.7500 0.7500; neighbours 4 W at 2.57 Å, 4 Ir at 2.57 Å
W ×4 at 0.0000 0.0000 0.5000; neighbours 4 Os at 2.57 Å, 6 Ir at 2.97 Å
Volume 52.2 Å³ per formula unit, formation energy 52 kcal/mol

Cu6NiO6
Space group C2/m (No. 12), 26 atoms in the conventional cell
Cell: a = 10.494 Å, b = 5.517 Å, c = 5.388 Å, β = 114.34 °
Cu ×4 at 0.2500 0.7500 0.0000; neighbours 2 O at 1.85 Å
Cu ×4 at 0.2500 0.2500 0.5000; neighbours 4 O at 1.93–2.06 Å
Cu ×2 at 0.5000 0.0000 0.5000; neighbours 4 O at 1.97 Å
Cu ×2 at 0.5000 0.5000 0.0000; neighbours 4 O at 2.00 Å
Ni ×2 at 0.0000 0.0000 0.5000; neighbours 6 O at 1.88–2.11 Å
O ×8 at 0.0495 0.2377 0.3067; neighbours 1 Ni at 1.88 Å, 3 Cu at 1.93–2.00 Å
O ×4 at 0.2833 0.5000 0.2485; neighbours 4 Cu at 1.85–2.06 Å, 1 Ni at 2.11 Å
Volume 142.1 Å³ per formula unit, formation energy -194 kcal/mol

CaAlBO4
Space group Ccc2 (No. 37), 56 atoms in the conventional cell
Cell: a = 8.241 Å, b = 15.198 Å, c = 5.737 Å
Ca ×8 at 0.6428 0.5931 0.9902; neighbours 6 O at 2.32–2.56 Å
Al ×8 at 0.5138 0.7942 0.2613; neighbours 4 O at 1.73–1.78 Å
B ×8 at 0.7366 0.8900 0.5244; neighbours 3 O at 1.36–1.38 Å
O ×8 at 0.1508 0.6328 0.2220; neighbours 1 B at 1.38 Å, 1 Al at 1.77 Å, 1 Ca at 2.37 Å
O ×8 at 0.9686 0.7666 0.0080; neighbours 2 Al at 1.73 Å, 1 Ca at 2.32 Å
O ×8 at 0.1883 0.6388 0.8066; neighbours 1 B at 1.38 Å, 1 Al at 1.78 Å, 1 Ca at 2.39 Å
O ×8 at 0.6310 0.5579 0.5538; neighbours 1 B at 1.36 Å, 3 Ca at 2.33–2.56 Å
Volume 89.8 Å³ per formula unit, formation energy -529 kcal/mol

Ni3GaC
Space group Pm-3m (No. 221), 5 atoms in the conventional cell
Cell: a = 3.764 Å
Ga ×1 at 0.0000 0.0000 0.0000; neighbours 12 Ni at 2.66 Å
Ni ×3 at 0.0000 0.5000 0.5000; neighbours 2 C at 1.88 Å, 8 Ni at 2.66 Å, 4 Ga at 2.66 Å
C ×1 at 0.5000 0.5000 0.5000; neighbours 6 Ni at 1.88 Å
Volume 53.3 Å³ per formula unit, formation energy -13 kcal/mol

* * *

## Crystal structures (±0.05 eV/atom)

### MnSb2O6
Space group P321 (No. 150), 27 atoms in the conventional cell
Cell: a = 8.785 Å, c = 4.696 Å
Mn ×3 at 0.3675 0.0000 0.0000; neighbours 6 O at 2.11–2.27 Å
Sb ×1 at 0.0000 0.0000 0.0000; neighbours 6 O at 1.96 Å
Sb ×2 at 0.3333 0.6667 0.4934; neighbours 6 O at 1.97–1.99 Å
Sb ×3 at 0.6952 0.0000 0.5000; neighbours 6 O at 1.97–2.01 Å
O ×6 at 0.5546 0.7798 0.7191; neighbours 2 Sb at 1.98 Å, 1 Mn at 2.18 Å
O ×6 at 0.1176 0.5894 0.2705; neighbours 2 Sb at 1.97–2.01 Å, 1 Mn at 2.11 Å
O ×6 at 0.2127 0.1037 0.7628; neighbours 2 Sb at 1.96 Å, 1 Mn at 2.27 Å
Volume 104.6 Å³ per formula unit, formation energy -1.811 eV/atom

### LiH3PNO3
Space group P-1 (No. 2), 36 atoms in the conventional cell
Cell: a = 4.843 Å, b = 8.458 Å, c = 8.742 Å, α = 101.71 °, β = 102.58 °, γ = 94.42 °
Li ×2 at 0.6325 0.1381 0.0003; neighbours 4 O at 1.89–1.94 Å
Li ×2 at 0.6905 0.4312 0.5743; neighbours 4 O at 1.89–1.94 Å
P ×2 at 0.8956 0.7730 0.5048; neighbours 2 O at 1.50 Å, 2 N at 1.66 Å
P ×2 at 0.9778 0.9263 0.2274; neighbours 2 O at 1.50 Å, 2 N at 1.66 Å
H ×2 at 0.5824 0.8274 0.2910; neighbours 1 N at 1.02 Å
H ×2 at 0.6060 0.9034 0.6460; neighbours 1 N at 1.02 Å
H ×2 at 0.0257 0.5474 0.8332; neighbours 1 O at 0.97 Å
H ×2 at 0.8505 0.3844 0.8359; neighbours 1 O at 0.98 Å
H ×2 at 0.3254 0.6969 0.7336; neighbours 1 O at 0.98 Å
H ×2 at 0.5286 0.6059 0.8379; neighbours 1 O at 0.97 Å
N ×2 at 0.8182 0.9099 0.6500; neighbours 1 H at 1.02 Å, 2 P at 1.66 Å
N ×2 at 0.7977 0.8341 0.3335; neighbours 1 H at 1.02 Å, 2 P at 1.66 Å
O ×2 at 0.7106 0.6169 0.4860; neighbours 1 P at 1.50 Å, 2 Li at 1.89 Å
O ×2 at 0.2114 0.7684 0.5421; neighbours 1 P at 1.50 Å, 1 Li at 1.94 Å
O ×2 at 0.8152 0.1784 0.8356; neighbours 1 P at 1.51 Å, 1 Li at 1.92 Å
O ×2 at 0.7479 0.9712 0.1050; neighbours 1 P at 1.50 Å, 2 Li at 1.89–1.94 Å
O ×2 at 0.8333 0.4898 0.8067; neighbours 2 H at 0.97 Å, 1 Li at 1.94 Å
O ×2 at 0.3656 0.6667 0.8374; neighbours 2 H at 0.97 Å, 1 Li at 1.94 Å
Volume 84.9 Å³ per formula unit, formation energy -1.552 eV/atom

### Li2NiP4O12
Space group P1 (No. 1), 76 atoms in the conventional cell
Cell: a = 9.000 Å, b = 9.166 Å, c = 12.685 Å, α = 111.02 °, β = 110.17 °, γ = 90.10 °
Li: neighbours 4 O at 1.87–2.46 Å
Ni: neighbours 6 O at 1.99–2.23 Å
P: neighbours 4 O at 1.46–1.62 Å
O: neighbours 1 to 2 P at 1.46–1.62 Å, 0 to 2 Li at 1.87–2.46 Å, 0 to 1 Ni at 1.99–2.23 Å
Volume 226.9 Å³ per formula unit, formation energy -2.371 eV/atom

### CsK2AlBr6
Space group Fm-3m (No. 225), 40 atoms in the conventional cell
Cell: a = 11.489 Å
Cs ×4 at 0.0000 0.0000 0.5000; neighbours 6 Br at 3.27 Å
K ×8 at 0.2500 0.7500 0.2500; neighbours 12 Br at 4.08 Å
Al ×4 at 0.0000 0.0000 0.0000; neighbours 6 Br at 2.48 Å
Br ×24 at 0.7155 0.0000 0.5000; neighbours 1 Al at 2.48 Å, 1 Cs at 3.27 Å, 4 K at 4.08 Å
Volume 379.1 Å³ per formula unit, formation energy -1.620 eV/atom